## Crystal structures (computed, ±1.2 kcal/mol per atom)

K3DyF6
Space group Fm-3m (No. 225), 40 atoms in the conventional cell
Cell: a = 9.256 Å
K ×4 at 0.0000 0.0000 0.0000
K ×8 at 0.2500 0.7500 0.2500
Dy ×4 at 0.5000 0.5000 0.5000
F ×24 at 0.7332 0.5000 0.5000
Volume 198.2 Å³ per formula unit, formation energy -800 kcal/mol

---

MgSi2
Space group P1 (No. 1), 12 atoms in the conventional cell
Cell: a = 3.714 Å, b = 5.754 Å, c = 11.190 Å, α = 95.22 °, β = 99.26 °, γ = 108.83 °
Mg ×1 at 0.5978 0.7138 0.8238
Mg ×1 at 0.0207 0.1994 0.1555
Mg ×1 at 0.6259 0.1645 0.4140
Mg ×1 at 0.1106 0.9273 0.6301
Si ×1 at 0.2298 0.7562 0.0340
Si ×1 at 0.3142 0.0743 0.9009
Si ×1 at 0.8276 0.3208 0.6719
Si ×1 at 0.2881 0.5260 0.3761
Si ×1 at 0.9467 0.3470 0.8939
Si ×1 at 0.7357 0.6560 0.1479
Si ×1 at 0.9154 0.7950 0.3614
Si ×1 at 0.3876 0.5196 0.5906
Volume 55.2 Å³ per formula unit, formation energy 10 kcal/mol

---

Eu3W
Space group Fm-3m (No. 225), 16 atoms in the conventional cell
Cell: a = 7.776 Å
Eu ×8 at 0.7500 0.7500 0.7500
Eu ×4 at 0.5000 0.0000 0.0000
W ×4 at 0.0000 0.5000 0.5000
Volume 117.5 Å³ per formula unit, formation energy 87 kcal/mol